# Relaxed crystal structures (computed, ±1.5 kcal/mol per atom)

Ca4H16C8O25
Space group C2/m (No. 12), 106 atoms in the conventional cell
Cell: a = 16.575 Å, b = 7.313 Å, c = 12.306 Å, β = 132.27 °
Ca ×4; neighbours 8 O at 2.38–2.49 Å
Ca ×4; neighbours 8 O at 2.38–2.48 Å
H ×8; neighbours 1 O at 0.97 Å
H ×8; neighbours 1 O at 0.97 Å
H ×8; neighbours 1 O at 0.97 Å
H ×8; neighbours 1 O at 0.97 Å
C ×8; neighbours 2 O at 1.25 Å, 1 C at 1.55 Å
C ×8; neighbours 2 O at 1.25 Å, 1 C at 1.55 Å
O ×4; neighbours 2 H at 0.97 Å, 1 Ca at 2.38 Å
O ×4; neighbours 2 H at 0.97 Å, 1 Ca at 2.38 Å
O ×4; neighbours 2 H at 0.97 Å, 1 Ca at 2.39 Å
O ×4; neighbours 2 H at 0.97 Å, 1 Ca at 2.41 Å
O ×8; neighbours 1 C at 1.25 Å, 1 Ca at 2.45 Å
O ×8; neighbours 1 C at 1.25 Å, 1 Ca at 2.44 Å
O ×8; neighbours 1 C at 1.25 Å, 2 Ca at 2.46–2.48 Å
O ×8; neighbours 1 C at 1.25 Å, 2 Ca at 2.43–2.49 Å
O ×2
Volume 551.9 Å³ per formula unit, formation energy -1889 kcal/mol

UHP3O11
Space group P2_1/c (No. 14), 128 atoms in the conventional cell
Cell: a = 9.764 Å, b = 8.692 Å, c = 20.799 Å, β = 94.25 °
U ×4; neighbours 7 O at 1.76–2.41 Å
U ×4; neighbours 7 O at 1.76–2.37 Å
P ×4; neighbours 4 O at 1.47–1.60 Å
P ×4; neighbours 4 O at 1.46–1.57 Å
P ×4; neighbours 4 O at 1.47–1.60 Å
P ×4; neighbours 4 O at 1.47–1.61 Å
P ×4; neighbours 4 O at 1.46–1.58 Å
P ×4; neighbours 4 O at 1.47–1.61 Å
H ×4; neighbours 1 O at 0.99 Å
H ×4; neighbours 1 O at 0.99 Å
O ×4; neighbours 1 P at 1.48 Å, 1 U at 2.36 Å
O ×4; neighbours 1 U at 1.76 Å
O ×4; neighbours 2 P at 1.57–1.60 Å
O ×4; neighbours 1 U at 1.79 Å
O ×4; neighbours 1 P at 1.48 Å, 1 U at 2.36 Å
O ×4; neighbours 1 P at 1.46 Å, 1 U at 2.41 Å
O ×4; neighbours 2 P at 1.59 Å
O ×4; neighbours 2 P at 1.57–1.61 Å
O ×4; neighbours 1 U at 1.79 Å
O ×4; neighbours 1 P at 1.48 Å, 1 U at 2.36 Å
O ×4; neighbours 2 P at 1.59 Å
O ×4; neighbours 1 U at 1.76 Å
O ×4; neighbours 1 H at 0.99 Å, 1 P at 1.53 Å
O ×4; neighbours 1 P at 1.46 Å, 1 U at 2.37 Å
O ×4; neighbours 1 P at 1.48 Å, 1 U at 2.37 Å
O ×4; neighbours 1 P at 1.47 Å, 1 U at 2.35 Å
O ×4; neighbours 1 H at 0.99 Å, 1 P at 1.54 Å
O ×4; neighbours 2 P at 1.56–1.61 Å
O ×4; neighbours 2 P at 1.58–1.60 Å
O ×4; neighbours 1 P at 1.47 Å, 1 U at 2.38 Å
O ×4; neighbours 1 P at 1.47 Å, 1 U at 2.37 Å
O ×4; neighbours 1 P at 1.47 Å, 1 U at 2.39 Å
Volume 220.0 Å³ per formula unit, formation energy -933 kcal/mol

SrPd3
Space group P6_3/mmc (No. 194), 8 atoms in the conventional cell
Cell: a = 6.049 Å, c = 4.683 Å
Sr ×2; neighbours 12 Pd at 3.01–3.03 Å, 8 Sr at 4.20–4.68 Å
Pd ×6; neighbours 8 Pd at 2.78–3.27 Å, 4 Sr at 3.01–3.03 Å
Volume 74.2 Å³ per formula unit, formation energy -30 kcal/mol

Cs4CdNi3F12
Space group R-3m (No. 166), 60 atoms in the conventional cell
Cell: a = 6.158 Å, c = 29.825 Å
Cs ×6; neighbours 12 F at 3.03–3.16 Å
Cs ×6; neighbours 12 F at 3.10–3.23 Å
Cd ×3; neighbours 6 F at 2.23 Å
Ni ×6; neighbours 6 F at 2.00–2.04 Å
Ni ×3; neighbours 6 F at 2.00 Å
F ×18; neighbours 2 Ni at 2.00–2.04 Å, 4 Cs at 3.03–3.15 Å
F ×18; neighbours 1 Ni at 2.00 Å, 1 Cd at 2.23 Å, 4 Cs at 3.09–3.23 Å
Volume 326.5 Å³ per formula unit, formation energy -1221 kcal/mol

CsFeO2F4
Space group P-1 (No. 2), 16 atoms in the conventional cell
Cell: a = 6.479 Å, b = 6.673 Å, c = 7.830 Å, α = 68.55 °, β = 69.49 °, γ = 62.21 °
Cs ×1; neighbours 8 F at 3.07–3.25 Å, 8 O at 3.31–4.06 Å
Cs ×1; neighbours 8 F at 2.98–3.04 Å, 8 O at 3.63–4.06 Å
Fe ×2; neighbours 2 O at 1.62–2.21 Å, 4 F at 1.78 Å
O ×2; neighbours 1 Fe at 1.62 Å, 4 Cs at 3.63–4.06 Å
O ×2; neighbours 1 Fe at 2.21 Å, 4 Cs at 3.31–4.06 Å
F ×2; neighbours 1 Fe at 1.79 Å, 2 Cs at 3.01–3.07 Å
F ×2; neighbours 1 Fe at 1.78 Å, 2 Cs at 3.02–3.19 Å
F ×2; neighbours 1 Fe at 1.78 Å, 2 Cs at 2.98–3.25 Å
F ×2; neighbours 1 Fe at 1.79 Å, 2 Cs at 3.04–3.09 Å
Volume 136.0 Å³ per formula unit, formation energy -267 kcal/mol

Na6Mg4Ta20Si21S15O144
Space group P1 (No. 1), 210 atoms in the conventional cell
Cell: a = 8.743 Å, b = 15.106 Å, c = 22.274 Å, α = 89.65 °, β = 89.85 °, γ = 89.93 °
Na: neighbours 5 to 6 O at 2.25–2.94 Å
Mg: neighbours 6 O at 1.90–2.35 Å
Ta: neighbours 6 O at 1.82–2.23 Å
Si: neighbours 4 O at 1.54–1.70 Å
S: neighbours 4 O at 1.42–1.51 Å
O: neighbours 0 to 1 S at 1.42–1.51 Å, 0 to 1 Mg at 1.90–2.35 Å, 0 to 1 Si at 1.54–1.70 Å, 0 to 1 Ta at 1.82–2.23 Å, 0 to 1 Na at 2.25–2.94 Å
Volume 2941.8 Å³ per formula unit, formation energy -12619 kcal/mol

NdNiAl
Space group P-62m (No. 189), 9 atoms in the conventional cell
Cell: a = 7.005 Å, c = 4.024 Å
Nd ×3; neighbours 6 Ni at 2.91–4.06 Å, 6 Al at 3.18–3.25 Å, 6 Nd at 3.63–4.02 Å
Al ×3; neighbours 4 Ni at 2.57–2.77 Å, 2 Al at 2.77 Å, 6 Nd at 3.18–3.25 Å
Ni ×2; neighbours 3 Al at 2.77 Å, 6 Nd at 2.91 Å
Ni ×1; neighbours 6 Al at 2.57 Å, 6 Nd at 2.94–4.06 Å
Volume 57.0 Å³ per formula unit, formation energy -38 kcal/mol

BaMn3Ti18O38
Space group R-3 (No. 148), 180 atoms in the conventional cell
Cell: a = 10.384 Å, c = 20.782 Å
Ba ×3; neighbours 12 O at 2.80–2.86 Å
Ti ×18; neighbours 6 O at 1.86–2.07 Å
Ti ×18; neighbours 6 O at 1.90–2.03 Å
Ti ×18; neighbours 6 O at 1.96–2.06 Å, 1 Ti at 2.80 Å
Mn ×3; neighbours 6 O at 2.20 Å
Mn ×6; neighbours 4 O at 2.01–2.04 Å
O ×6; neighbours 3 Ti at 2.01 Å, 1 Mn at 2.04 Å
O ×18; neighbours 3 Ti at 1.98–2.03 Å, 1 Ba at 2.86 Å
O ×18; neighbours 3 Ti at 1.99–2.07 Å, 1 Mn at 2.01 Å
O ×18; neighbours 3 Ti at 1.96 Å
O ×18; neighbours 3 Ti at 1.88–1.97 Å
O ×18; neighbours 2 Ti at 1.86–1.91 Å, 1 Mn at 2.20 Å
O ×18; neighbours 3 Ti at 1.90–2.06 Å, 1 Ba at 2.80 Å
Volume 646.8 Å³ per formula unit, formation energy -4398 kcal/mol